# Lowest-energy products of mixtures of solids, 0 K (computed, from a machine-learned potential)

Tm2O3 + U: no products of lower energy found

Pm2S3 + Cs2S: no products of lower energy found